Relaxed crystal structures (computed, from a machine-learned potential, ±1.2 kcal/mol per atom)

OsSbS
Space group P2_1/c (No. 14), 12 atoms in the conventional cell
Cell: a = 6.191 Å, b = 6.132 Å, c = 6.210 Å, β = 111.49 °
Sb ×4 at 0.1499 0.3702 0.3727; neighbours 1 S at 2.57 Å, 3 Os at 2.61–2.66 Å
Os ×4 at 0.2948 0.9869 0.3027; neighbours 3 S at 2.33–2.37 Å, 3 Sb at 2.61–2.66 Å
S ×4 at 0.3519 0.6319 0.1820; neighbours 3 Os at 2.33–2.37 Å, 1 Sb at 2.57 Å
Volume 54.8 Å³ per formula unit, formation energy -22 kcal/mol

---

LiNiP4O12
Space group P2_1/c (No. 14), 72 atoms in the conventional cell
Cell: a = 8.726 Å, b = 12.402 Å, c = 8.214 Å, β = 91.01 °
Li ×4 at 0.2501 0.0017 0.4913; neighbours 4 O at 1.88–2.04 Å
Ni ×4 at 0.2500 0.9991 0.1320; neighbours 6 O at 1.84–2.04 Å
P ×4 at 0.0061 0.1395 0.6772; neighbours 4 O at 1.46–1.61 Å
P ×4 at 0.5044 0.1389 0.3108; neighbours 4 O at 1.46–1.60 Å
P ×4 at 0.4938 0.1470 0.9530; neighbours 4 O at 1.48–1.58 Å
P ×4 at 0.9948 0.1474 0.0348; neighbours 4 O at 1.50–1.57 Å
O ×4 at 0.3630 0.6263 0.6433; neighbours 1 P at 1.51 Å, 1 Ni at 1.84 Å
O ×4 at 0.1479 0.1162 0.5919; neighbours 1 P at 1.46 Å, 1 Li at 1.88 Å
O ×4 at 0.3734 0.0630 0.9506; neighbours 1 P at 1.48 Å, 1 Ni at 2.02 Å
O ×4 at 0.8734 0.0623 0.0349; neighbours 1 P at 1.50 Å, 1 Ni at 1.89 Å
O ×4 at 0.1188 0.9423 0.3168; neighbours 1 P at 1.49 Å, 1 Li at 1.96 Å, 1 Ni at 2.04 Å
O ×4 at 0.6232 0.9430 0.6970; neighbours 1 P at 1.51 Å, 1 Ni at 1.91 Å, 1 Li at 2.04 Å
O ×4 at 0.3569 0.8895 0.5968; neighbours 1 P at 1.46 Å, 1 Li at 1.88 Å
O ×4 at 0.8651 0.8761 0.8614; neighbours 1 P at 1.51 Å, 1 Ni at 1.85 Å
O ×4 at 0.9550 0.8215 0.1411; neighbours 2 P at 1.57–1.60 Å
O ×4 at 0.4558 0.8221 0.8675; neighbours 2 P at 1.58 Å
O ×4 at 0.0749 0.7536 0.3947; neighbours 2 P at 1.57–1.61 Å
O ×4 at 0.5744 0.7550 0.6177; neighbours 2 P at 1.57–1.60 Å
Volume 222.2 Å³ per formula unit, formation energy -932 kcal/mol

---

Na7La2Nb2Si5PO24
Space group P1 (No. 1), 123 atoms in the conventional cell
Cell: a = 9.054 Å, b = 9.145 Å, c = 21.786 Å, α = 89.62 °, β = 89.14 °, γ = 60.84 °
Na: neighbours 5 to 7 O at 2.17–3.04 Å
La: neighbours 8 to 9 O at 2.24–3.35 Å
Nb: neighbours 6 O at 1.88–2.15 Å
Si: neighbours 4 O at 1.55–1.75 Å
P: neighbours 4 O at 1.50–1.58 Å
O: neighbours 0 to 1 Si at 1.55–1.75 Å, 0 to 4 Na at 2.17–3.04 Å, 0 to 2 La at 2.24–3.35 Å, 0 to 1 Nb at 1.88–2.15 Å, 0 to 1 P at 1.50–1.58 Å
Volume 525.0 Å³ per formula unit, formation energy -2715 kcal/mol

---

BiS
Space group C2/m (No. 12), 8 atoms in the conventional cell
Cell: a = 5.896 Å, b = 5.776 Å, c = 6.002 Å, β = 102.92 °
Bi ×4 at 0.7860 0.0000 0.2600; neighbours 6 S at 2.87–3.17 Å
S ×4 at 0.2719 0.0000 0.2271; neighbours 6 Bi at 2.87–3.17 Å
Volume 49.8 Å³ per formula unit, formation energy -6 kcal/mol

---

EuSn3Sb4
Space group Pnma (No. 62), 32 atoms in the conventional cell
Cell: a = 9.976 Å, b = 4.315 Å, c = 22.644 Å
Eu ×4 at 0.5605 0.7500 0.3702; neighbours 8 Sb at 3.29–3.62 Å, 3 Sn at 3.45–3.98 Å, 2 Eu at 4.31 Å
Sn ×4 at 0.7760 0.7500 0.2513; neighbours 3 Sb at 2.91–2.93 Å, 2 Eu at 3.45–3.95 Å
Sn ×4 at 0.8527 0.7500 0.4900; neighbours 3 Sb at 2.92–2.95 Å, 1 Eu at 3.98 Å
Sn ×4 at 0.9574 0.7500 0.6496; neighbours 4 Sb at 2.78–2.81 Å
Sb ×4 at 0.5330 0.7500 0.7316; neighbours 3 Sn at 2.80–2.91 Å, 2 Eu at 3.29 Å
Sb ×4 at 0.7052 0.7500 0.9071; neighbours 3 Sn at 2.78–2.92 Å, 2 Eu at 3.29 Å
Sb ×4 at 0.7142 0.7500 0.1246; neighbours 3 Sn at 2.81–2.93 Å, 1 Eu at 3.46 Å
Sb ×4 at 0.0712 0.7500 0.9701; neighbours 2 Sb at 2.92 Å, 1 Sn at 2.95 Å, 3 Eu at 3.39–3.62 Å
Volume 243.7 Å³ per formula unit, formation energy -64 kcal/mol

---

EuHg2
Space group P6/mmm (No. 191), 3 atoms in the conventional cell
Cell: a = 4.961 Å, c = 3.669 Å
Eu ×1 at 0.0000 0.0000 0.0000; neighbours 12 Hg at 3.40 Å, 2 Eu at 3.67 Å
Hg ×2 at 0.3333 0.6667 0.5000; neighbours 3 Hg at 2.86 Å, 6 Eu at 3.40 Å
Volume 78.2 Å³ per formula unit, formation energy -43 kcal/mol